## Relaxed crystal structures (calculated, machine-learned potential, ±1.2 kcal/mol per atom)

### BaH2S2O8
Space group P2_12_12_1 (No. 19), 52 atoms in the conventional cell
Cell: a = 4.637 Å, b = 10.635 Å, c = 13.003 Å
Ba ×4 at 0.5111 0.5613 0.8366; neighbours 11 O at 2.65–3.54 Å
H ×4 at 0.2035 0.7602 0.4116; neighbours 1 O at 0.98 Å
H ×4 at 0.4694 0.5768 0.1353; neighbours 1 O at 0.98 Å
S ×4 at 0.5632 0.7167 0.3176; neighbours 4 O at 1.45–1.56 Å
S ×4 at 0.0587 0.5782 0.0650; neighbours 4 O at 1.44–1.57 Å
O ×4 at 0.5117 0.8245 0.2519; neighbours 1 S at 1.45 Å, 2 Ba at 2.86 Å
O ×4 at 0.8625 0.7007 0.3463; neighbours 1 S at 1.45 Å, 2 Ba at 2.85–3.54 Å
O ×4 at 0.4471 0.6005 0.2738; neighbours 1 S at 1.46 Å, 2 Ba at 2.85–3.15 Å
O ×4 at 0.4078 0.7404 0.4222; neighbours 1 H at 0.98 Å, 1 S at 1.56 Å
O ×4 at 0.9962 0.5575 0.9569; neighbours 1 S at 1.45 Å, 2 Ba at 2.74–2.85 Å
O ×4 at 0.9804 0.7019 0.1010; neighbours 1 S at 1.44 Å, 1 Ba at 2.65 Å
O ×4 at 0.5467 0.5204 0.6317; neighbours 1 S at 1.45 Å, 1 Ba at 2.71 Å
O ×4 at 0.3975 0.5690 0.0644; neighbours 1 H at 0.98 Å, 1 S at 1.57 Å, 1 Ba at 3.01 Å
Volume 160.3 Å³ per formula unit, formation energy −565 kcal/mol

---

### BaHS2O3
Space group Pc (No. 7), 56 atoms in the conventional cell
Cell: a = 7.050 Å, b = 7.208 Å, c = 20.502 Å, β = 110.03 °
Ba ×2 at 0.6049 0.7154 0.8330; neighbours 8 O at 2.76–3.21 Å, 2 S at 3.29–3.35 Å
Ba ×2 at 0.3884 0.7869 0.1616; neighbours 8 O at 2.74–3.24 Å, 2 S at 3.30–3.36 Å
Ba ×2 at 0.9355 0.2870 0.1616; neighbours 8 O at 2.74–3.24 Å, 2 S at 3.31–3.36 Å
Ba ×2 at 0.0596 0.2156 0.8328; neighbours 8 O at 2.77–3.20 Å, 2 S at 3.29–3.35 Å
H ×2 at 0.0233 0.7096 0.0232
H ×2 at 0.0994 0.7107 0.0052
H ×2 at 0.9134 0.2134 0.0043
H ×2 at 0.0254 0.2149 0.0222
S ×2 at 0.4657 0.8413 0.5755; neighbours 1 S at 1.96 Å, 2 Ba at 3.31–3.36 Å
S ×2 at 0.5259 0.6550 0.4191; neighbours 1 S at 1.96 Å, 2 Ba at 3.29–3.35 Å
S ×2 at 0.3105 0.1549 0.4191; neighbours 1 S at 1.96 Å, 2 Ba at 3.29–3.35 Å
S ×2 at 0.6850 0.3413 0.5753; neighbours 1 S at 1.96 Å, 2 Ba at 3.30–3.36 Å
S ×2 at 0.4184 0.7084 0.6521; neighbours 3 O at 1.47–1.49 Å, 1 S at 1.96 Å
S ×2 at 0.5783 0.7898 0.3437; neighbours 3 O at 1.48 Å, 1 S at 1.96 Å
S ×2 at 0.1079 0.2897 0.3437; neighbours 3 O at 1.48 Å, 1 S at 1.96 Å
S ×2 at 0.8852 0.2080 0.6518; neighbours 3 O at 1.48 Å, 1 S at 1.96 Å
O ×2 at 0.7411 0.0724 0.8711; neighbours 1 S at 1.48 Å, 2 Ba at 2.76–2.82 Å
O ×2 at 0.2572 0.4306 0.1259; neighbours 1 S at 1.47 Å, 2 Ba at 2.74–2.81 Å
O ×2 at 0.9955 0.9309 0.1258; neighbours 1 S at 1.48 Å, 2 Ba at 2.74–2.81 Å
O ×2 at 0.9996 0.5726 0.8712; neighbours 1 S at 1.48 Å, 2 Ba at 2.77–2.81 Å
O ×2 at 0.3935 0.1151 0.7985; neighbours 1 S at 1.48 Å, 3 Ba at 2.77–3.21 Å
O ×2 at 0.6053 0.3846 0.1970; neighbours 1 S at 1.48 Å, 3 Ba at 2.76–3.24 Å
O ×2 at 0.7891 0.8845 0.1969; neighbours 1 S at 1.48 Å, 3 Ba at 2.76–3.24 Å
O ×2 at 0.2025 0.6145 0.7986; neighbours 1 S at 1.48 Å, 3 Ba at 2.78–3.20 Å
O ×2 at 0.3556 0.8413 0.6965; neighbours 1 S at 1.49 Å, 3 Ba at 2.80–2.95 Å
O ×2 at 0.6412 0.6576 0.2992; neighbours 1 S at 1.49 Å, 3 Ba at 2.81–2.94 Å
O ×2 at 0.9563 0.1574 0.2992; neighbours 1 S at 1.49 Å, 3 Ba at 2.81–2.94 Å
O ×2 at 0.0366 0.3409 0.6963; neighbours 1 S at 1.49 Å, 3 Ba at 2.80–2.95 Å
Volume 122.3 Å³ per formula unit, formation energy −281 kcal/mol

---

### BaH3TeS4O6
Space group P1 (No. 1), 60 atoms in the conventional cell
Cell: a = 4.863 Å, b = 10.572 Å, c = 19.796 Å, α = 80.10 °, β = 90.00 °, γ = 89.99 °
Ba ×1 at 0.5860 0.9321 0.8968; neighbours 8 O at 2.64–3.21 Å, 2 H at 3.07 Å
Ba ×1 at 0.4073 0.0755 0.1003; neighbours 8 O at 2.65–3.18 Å, 2 H at 3.05 Å
Ba ×1 at 0.0925 0.0749 0.6004; neighbours 8 O at 2.65–3.17 Å, 2 H at 3.05 Å
Ba ×1 at 0.9145 0.9329 0.3966; neighbours 8 O at 2.64–3.20 Å, 2 H at 3.07 Å
Te ×1 at 0.9934 0.4180 0.8065; neighbours 2 S at 2.39 Å
Te ×1 at 0.0075 0.5917 0.1922; neighbours 2 S at 2.39 Å
Te ×1 at 0.4927 0.5914 0.6920; neighbours 2 S at 2.39 Å
Te ×1 at 0.5065 0.4185 0.3067; neighbours 2 S at 2.39 Å
H ×1 at 0.3058 0.4454 0.0302
H ×1 at 0.4286 0.4361 0.0092
H ×1 at 0.0648 0.4402 0.5096; neighbours 1 H at 0.74 Å
H ×1 at 0.1968 0.4442 0.5281; neighbours 1 H at 0.74 Å
H ×1 at 0.9972 0.0852 0.7521; neighbours 1 Ba at 3.06 Å
H ×1 at 0.0043 0.9231 0.2441; neighbours 1 Ba at 3.07 Å
H ×1 at 0.4962 0.9227 0.7442; neighbours 1 Ba at 3.07 Å
H ×1 at 0.5029 0.0855 0.2520; neighbours 1 Ba at 3.06 Å
H ×1 at 0.0331 0.0157 0.7562; neighbours 1 Ba at 3.05 Å
H ×1 at 0.9671 0.9925 0.2399; neighbours 1 Ba at 3.07 Å
H ×1 at 0.5332 0.9922 0.7401; neighbours 1 Ba at 3.07 Å
H ×1 at 0.4672 0.0160 0.2561; neighbours 1 Ba at 3.05 Å
S ×1 at 0.5205 0.2654 0.6795; neighbours 3 O at 1.45–1.48 Å, 1 S at 2.09 Å
S ×1 at 0.4843 0.7435 0.3182; neighbours 3 O at 1.45–1.48 Å, 1 S at 2.08 Å
S ×1 at 0.0162 0.7430 0.8182; neighbours 3 O at 1.45–1.48 Å, 1 S at 2.08 Å
S ×1 at 0.9792 0.2658 0.1796; neighbours 3 O at 1.45–1.48 Å, 1 S at 2.08 Å
S ×1 at 0.7006 0.3259 0.8992; neighbours 1 S at 2.08 Å, 1 Te at 2.39 Å
S ×1 at 0.2963 0.6846 0.0989; neighbours 1 S at 2.08 Å, 1 Te at 2.39 Å
S ×1 at 0.2041 0.6845 0.5986; neighbours 1 S at 2.08 Å, 1 Te at 2.39 Å
S ×1 at 0.7992 0.3262 0.3994; neighbours 1 S at 2.08 Å, 1 Te at 2.39 Å
S ×1 at 0.6929 0.4377 0.6307; neighbours 1 S at 2.09 Å, 1 Te at 2.40 Å
S ×1 at 0.3119 0.5727 0.3685; neighbours 1 S at 2.08 Å, 1 Te at 2.40 Å
S ×1 at 0.1887 0.5721 0.8683; neighbours 1 S at 2.08 Å, 1 Te at 2.40 Å
S ×1 at 0.8069 0.4381 0.1309; neighbours 1 S at 2.08 Å, 1 Te at 2.40 Å
S ×1 at 0.9403 0.1725 0.9456; neighbours 3 O at 1.44–1.47 Å, 1 S at 2.08 Å
S ×1 at 0.0502 0.8344 0.0512; neighbours 3 O at 1.45–1.47 Å, 1 S at 2.08 Å
S ×1 at 0.4503 0.8344 0.5510; neighbours 3 O at 1.45–1.47 Å, 1 S at 2.08 Å
S ×1 at 0.5595 0.1729 0.4458; neighbours 3 O at 1.44–1.47 Å, 1 S at 2.08 Å
O ×1 at 0.7181 0.7365 0.8239; neighbours 1 S at 1.45 Å, 1 Ba at 2.79 Å
O ×1 at 0.2771 0.2716 0.1734; neighbours 1 S at 1.45 Å, 1 Ba at 2.80 Å
O ×1 at 0.2225 0.2713 0.6732; neighbours 1 S at 1.45 Å, 1 Ba at 2.80 Å
O ×1 at 0.7824 0.7370 0.3239; neighbours 1 S at 1.45 Å, 1 Ba at 2.79 Å
O ×1 at 0.3465 0.2150 0.4876; neighbours 1 S at 1.44 Å, 1 Ba at 2.75 Å
O ×1 at 0.6613 0.7890 0.5096; neighbours 1 S at 1.45 Å, 1 Ba at 2.77 Å
O ×1 at 0.8392 0.7888 0.0099; neighbours 1 S at 1.45 Å, 1 Ba at 2.77 Å
O ×1 at 0.1536 0.2147 0.9873; neighbours 1 S at 1.44 Å, 1 Ba at 2.75 Å
O ×1 at 0.0423 0.1049 0.8922; neighbours 1 S at 1.46 Å, 2 Ba at 2.87–3.21 Å
O ×1 at 0.9444 0.9032 0.1037; neighbours 1 S at 1.46 Å, 2 Ba at 2.89–3.18 Å
O ×1 at 0.5561 0.9030 0.6036; neighbours 1 S at 1.46 Å, 2 Ba at 2.89–3.17 Å
O ×1 at 0.4572 0.1054 0.3924; neighbours 1 S at 1.46 Å, 2 Ba at 2.87–3.20 Å
O ×1 at 0.6279 0.1739 0.6374; neighbours 1 S at 1.48 Å, 2 Ba at 2.65–2.95 Å
O ×1 at 0.3802 0.8365 0.3598; neighbours 1 S at 1.48 Å, 2 Ba at 2.64–2.93 Å
O ×1 at 0.1203 0.8358 0.8599; neighbours 1 S at 1.48 Å, 2 Ba at 2.64–2.93 Å
O ×1 at 0.8719 0.1744 0.1373; neighbours 1 S at 1.48 Å, 2 Ba at 2.65–2.95 Å
O ×1 at 0.7728 0.0953 0.4866; neighbours 1 S at 1.47 Å, 2 Ba at 2.71–2.76 Å
O ×1 at 0.2395 0.9126 0.5096; neighbours 1 S at 1.47 Å, 2 Ba at 2.72–2.78 Å
O ×1 at 0.2610 0.9125 0.0097; neighbours 1 S at 1.47 Å, 2 Ba at 2.72–2.78 Å
O ×1 at 0.7270 0.0951 0.9865; neighbours 1 S at 1.47 Å, 2 Ba at 2.71–2.77 Å
O ×1 at 0.6185 0.2403 0.7494; neighbours 1 S at 1.45 Å
O ×1 at 0.3843 0.7677 0.2484; neighbours 1 S at 1.45 Å
O ×1 at 0.1162 0.7675 0.7484; neighbours 1 S at 1.45 Å
O ×1 at 0.8811 0.2404 0.2495; neighbours 1 S at 1.45 Å
Volume 250.7 Å³ per formula unit, formation energy −408 kcal/mol